## Relaxed crystal structure (calculated, ±3 kJ/mol per atom)

CsTlCuF6
Space group C2/m (No. 12), 36 atoms in the conventional cell
Cell: a = 12.967 Å, b = 7.289 Å, c = 7.931 Å, β = 123.89 °
Cs ×4 at 0.4070 0.0000 0.6594
Tl ×2 at 0.0000 0.0000 0.0000
Tl ×2 at 0.5000 0.5000 0.5000
Cu ×4 at 0.7500 0.7500 0.0000
F ×4 at 0.4107 0.5000 0.6768
F ×4 at 0.2862 0.0000 0.0566
F ×8 at 0.6246 0.2865 0.6667
F ×8 at 0.1104 0.2297 0.0267
Volume 155.6 Å³ per formula unit, formation energy -1892 kJ/mol